Solid-state reactions, energies at 0 K (calculated)

4 NdF3 + 3 ZrI4 = 4 NdI3 + 3 ZrF4   38 ± 5 kcal/mol
SrBr2 + ZnF2 = SrF2 + ZnBr2   −17 ± 1 kcal/mol


2 Nd2S3 + 3 ZrBr4 → 4 NdBr3 + 3 ZrS2
Formation energies (kcal/mol): Nd2S3 −279; ZrBr4 −167; NdBr3 −201; ZrS2 −121.
ΔE = 4×(−201) + 3×(−121) − 2×(−279) − 3×(−167) = −108 ± 13 kcal/mol

3 CaSe + 2 GaBr3 → 3 CaBr2 + Ga2Se3
Formation energies (kcal/mol): CaSe −106.7; GaBr3 −89.2; CaBr2 −160.6; Ga2Se3 −85.6.
ΔE = 3×(−160.6) + 1×(−85.6) − 3×(−106.7) − 2×(−89.2) ≈ −69 ± 10 kcal/mol

2 KF + MgTe → K2Te + MgF2
Formation energies (kcal/mol): KF −135.8; MgTe −49.6; K2Te −82.0; MgF2 −269.4.
ΔE = 1×(−82.0) + 1×(−269.4) − 2×(−135.8) − 1×(−49.6) ≈ −30 ± 4 kcal/mol

2 GaBr3 + Sc2S3 → Ga2S3 + 2 ScBr3
Formation energies (kcal/mol): GaBr3 −89.2; Sc2S3 −255.4; Ga2S3 −100.0; ScBr3 −169.9.
ΔE = 1×(−100.0) + 2×(−169.9) − 2×(−89.2) − 1×(−255.4) ≈ −6 ± 7 kcal/mol

3 CaF2 + Sc2S3 → 3 CaS + 2 ScF3
Formation energies (kcal/mol): CaF2 −295; Sc2S3 −255; CaS −114; ScF3 −395.
ΔE = 3×(−114) + 2×(−395) − 3×(−295) − 1×(−255) = 8 ± 7 kcal/mol

Nd2O3 + 2 GdCl3 → 2 NdCl3 + Gd2O3
Formation energies (kcal/mol): Nd2O3 −432; GdCl3 −243; NdCl3 −248; Gd2O3 −440.
ΔE = 2×(−248) + 1×(−440) − 1×(−432) − 2×(−243) = −18 ± 5 kcal/mol

3 ZnBr2 + Sc2O3 → 3 ZnO + 2 ScBr3
Formation energies (kcal/mol): ZnBr2 −76.6; Sc2O3 −459.5; ZnO −84.2; ScBr3 −169.9.
ΔE = 3×(−84.2) + 2×(−169.9) − 3×(−76.6) − 1×(−459.5) ≈ 97 ± 5 kcal/mol

BaTe + ZnI2 → BaI2 + ZnTe
Formation energies (kcal/mol): BaTe −97; ZnI2 −52; BaI2 −146; ZnTe −28.
ΔE = 1×(−146) + 1×(−28) − 1×(−97) − 1×(−52) = −25 ± 3 kcal/mol